## AgSnF6 polymorphs (computed, ±5 kJ/mol)

a) P-1, 113.7 Å³ per formula unit, energy above the lowest 0.0 kJ/mol; a = 5.114 Å, b = 5.148 Å, c = 5.594 Å, α = 65.2 °, β = 89.0 °, γ = 61.0 °
   Ag (0.000, 0.000, 0.000): 6 F at 2.09–2.42 Å
   Sn (0.500, 0.000, 0.500): 6 F at 1.92–1.98 Å
   F (0.126, 0.134, 0.264): 1 Sn at 1.98 Å, 1 Ag at 2.09 Å
   F (0.564, 0.562, 0.722): 1 Sn at 1.92 Å, 1 Ag at 2.42 Å
   F (0.249, 0.160, 0.738): 1 Sn at 1.98 Å, 1 Ag at 2.10 Å
b) P-1, 114.0 Å³ per formula unit, energy above the lowest 0.0 kJ/mol; a = 5.117 Å, b = 5.156 Å, c = 5.596 Å, α = 65.3 °, β = 89.0 °, γ = 60.9 °
   Ag (0.000, 0.000, 0.000): 6 F at 2.09–2.42 Å
   Sn (0.500, 0.000, 0.500): 6 F at 1.92–1.98 Å
   F (0.565, 0.562, 0.721): 1 Sn at 1.92 Å, 1 Ag at 2.42 Å
   F (0.751, 0.840, 0.263): 1 Sn at 1.98 Å, 1 Ag at 2.10 Å
   F (0.127, 0.133, 0.264): 1 Sn at 1.98 Å, 1 Ag at 2.09 Å

## Ag3Sn polymorphs (±7 meV/atom)

a) Pmmn, 72.5 Å³ per formula unit, energy above the lowest 0 meV/atom
   Ag: 8 Ag at 2.93–3.00 Å, 4 Sn at 2.95–2.97 Å
   Ag: 8 Ag at 2.91–3.00 Å, 4 Sn at 2.93–2.99 Å
   Sn: 12 Ag at 2.93–2.99 Å

b) P-6m2, 75.4 Å³ per formula unit, energy above the lowest 123 meV/atom
   Ag: 12 Ag at 2.85–3.04 Å
   Ag: 9 Ag at 2.85–3.04 Å, 3 Sn at 3.02 Å
   Sn: 6 Ag at 3.02 Å, 6 Sn at 3.04 Å

## RAgSn (P-3m1), R = Ce, Nd, Sm and Ho (±1.2 kcal/mol per atom)

| compound | a (Å) | c (Å) | formation energy from the elements (kcal/mol) |
| --- | --- | --- | --- |
| CeAgSn | 4.860 | 7.551 | -28 |
| NdAgSn | 4.825 | 7.446 | -28 |
| SmAgSn | 4.798 | 7.471 | -27 |
| HoAgSn | 4.773 | 7.178 | -23 |

## Ag2MnSn3S8 polymorphs (±7 meV/atom)

A) R-3m, 302.8 Å³ per formula unit, relative energy 0 meV/atom; a = 7.553 Å, c = 18.385 Å
   Mn: 6 S at 2.57 Å
   Ag: 4 S at 2.46–2.61 Å
   Sn: 6 S at 2.54–2.62 Å
   S: 1 Ag at 2.46–2.61 Å, 2 to 3 Sn at 2.54–2.62 Å, 0 to 1 Mn at 2.57 Å
B) P1, 313.8 Å³ per formula unit, relative energy 178 meV/atom; a = 6.811 Å, b = 7.477 Å, c = 7.506 Å, α = 62.2 °, β = 70.0 °, γ = 88.2 °
   Mn: 6 S at 2.60 Å
   Ag: 4 S at 2.38–3.23 Å
   Sn: 4 to 6 S at 2.34–2.81 Å
   S: 1 Ag at 2.38–3.23 Å, 1 to 3 Sn at 2.34–2.81 Å, 0 to 1 Mn at 2.60 Å

## Ag2SnO3 polymorphs

1) P2_12_12_1, 85.6 Å³ per formula unit, energy above the lowest 0 meV/atom; a = 5.600 Å, b = 12.629 Å, c = 29.052 Å
   Ag: 2 to 5 O at 2.06–2.73 Å
   Sn: 6 O at 2.04–2.08 Å
   O: 2 Sn at 2.04–2.08 Å, 1 to 2 Ag at 2.06–2.73 Å

2) P6_322, 86.4 Å³ per formula unit, energy above the lowest 4 meV/atom; a = 5.620 Å, c = 12.638 Å
   Ag: 2 to 6 O at 2.07–2.45 Å
   Sn: 6 O at 2.06 Å
   O: 2 Sn at 2.06 Å, 2 Ag at 2.07–2.45 Å

## Crystal structures (±0.05 eV per atom)

### Ag2CoSn3S8
Space group R-3m (No. 166), 42 atoms in the conventional cell
Cell: a = 7.492 Å, c = 17.761 Å
Co ×3 at 0.0000 0.0000 0.0000
Ag ×6 at 0.3333 0.6667 0.0595
Sn ×9 at 0.8333 0.1667 0.1667
S ×18 at 0.5205 0.4795 0.2519
S ×6 at 0.3333 0.6667 0.4194
Volume 287.8 Å³ per formula unit, formation energy -6.30 eV per formula unit
Same arrangement of atoms: Cu2MnSn3S8, Ag2MnSn3S8, CoCu2Sn3S8, Ag2FeSn3S8

### KMg14YO16
Space group Pmmm (No. 47), 32 atoms in the conventional cell
Cell: a = 4.358 Å, b = 8.553 Å, c = 8.727 Å
K ×1 at 0.5000 0.0000 0.0000
Y ×1 at 0.5000 0.0000 0.5000
Mg ×1 at 0.5000 0.5000 0.5000
Mg ×1 at 0.5000 0.5000 0.0000
Mg ×2 at 0.0000 0.0000 0.7651
Mg ×2 at 0.0000 0.5000 0.7533
Mg ×2 at 0.0000 0.2622 0.5000
Mg ×2 at 0.0000 0.2537 0.0000
Mg ×4 at 0.5000 0.2579 0.7588
O ×2 at 0.5000 0.2618 0.5000
O ×2 at 0.5000 0.2760 0.0000
O ×4 at 0.0000 0.2505 0.7491
O ×1 at 0.0000 0.0000 0.5000
O ×1 at 0.0000 0.0000 0.0000
O ×1 at 0.0000 0.5000 0.5000
O ×1 at 0.0000 0.5000 0.0000
O ×2 at 0.5000 0.0000 0.7397
O ×2 at 0.5000 0.5000 0.7454
Volume 325.3 Å³ per formula unit, formation energy -94.12 eV per formula unit

### DyPt
Space group Pnma (No. 62), 8 atoms in the conventional cell
Cell: a = 6.962 Å, b = 4.445 Å, c = 5.543 Å
Dy ×4 at 0.6815 0.2500 0.8593
Pt ×4 at 0.5425 0.2500 0.3463
Volume 42.9 Å³ per formula unit, formation energy -2.46 eV per formula unit